Crystal structure (computed, machine-learned potential, ±0.05 eV/atom)

LiPd2Pb
Space group Fm-3m (No. 225), 16 atoms in the conventional cell
Cell: a = 6.334 Å
Li ×4 at 0.0000 0.0000 0.5000; neighbours 8 Pd at 2.74 Å, 6 Pb at 3.17 Å
Pd ×8 at 0.7500 0.7500 0.2500; neighbours 4 Li at 2.74 Å, 4 Pb at 2.74 Å, 6 Pd at 3.17 Å
Pb ×4 at 0.0000 0.5000 0.5000; neighbours 8 Pd at 2.74 Å, 6 Li at 3.17 Å
Volume 63.5 Å³ per formula unit, formation energy -0.468 eV/atom
Same arrangement of atoms: Hf2RhNi, CaYPd2, Lu2PtAg, Tm2RhPt